# Relaxed crystal structure (computed, from a machine-learned potential, ±0.05 eV per atom)

NaBH4
Space group P2_12_12_1 (No. 19), 24 atoms in the conventional cell
Cell: a = 4.612 Å, b = 5.951 Å, c = 8.971 Å
Na ×4 at 0.4991 0.0183 0.0935; neighbours 11 H at 2.23–2.94 Å, 5 B at 2.82–3.03 Å
B ×4 at 0.5013 0.0094 0.4138; neighbours 4 H at 1.21 Å, 5 Na at 2.82–3.03 Å
H ×4 at 0.5008 0.0832 0.5412; neighbours 1 B at 1.22 Å, 3 Na at 2.43–2.86 Å
H ×4 at 0.9987 0.8356 0.8263; neighbours 1 B at 1.21 Å, 2 Na at 2.23–2.26 Å
H ×4 at 0.7151 0.3972 0.1096; neighbours 1 B at 1.22 Å, 3 Na at 2.30–2.93 Å
H ×4 at 0.7836 0.1046 0.8909; neighbours 1 B at 1.22 Å, 3 Na at 2.30–2.94 Å
Volume 61.5 Å³ per formula unit, formation energy -2.17 eV per formula unit